## Crystal structures (computed, ±0.03 eV/atom)

### Na3SnSi2GePO12
Space group P1 (No. 1), 80 atoms in the conventional cell
Cell: a = 8.739 Å, b = 8.820 Å, c = 12.295 Å, α = 90.73 °, β = 90.08 °, γ = 90.28 °
Na: neighbours 6 to 9 O at 2.25–3.03 Å
Si: neighbours 4 O at 1.59–1.65 Å
Sn: neighbours 6 O at 1.93–2.18 Å
Ge: neighbours 6 O at 1.77–2.12 Å
P: neighbours 4 O at 1.52–1.55 Å
O: neighbours 0 to 1 Si at 1.59–1.65 Å, 0 to 1 Ge at 1.77–2.12 Å, 0 to 3 Na at 2.25–3.03 Å, 0 to 1 Sn at 1.93–2.18 Å, 0 to 1 P at 1.52–1.55 Å
Volume 236.9 Å³ per formula unit, formation energy -2.494 eV/atom

### Na7Sn2Si5Ge2PO24
Space group P1 (No. 1), 123 atoms in the conventional cell
Cell: a = 8.766 Å, b = 8.768 Å, c = 21.520 Å, α = 89.89 °, β = 89.70 °, γ = 60.15 °
Na: neighbours 6 to 8 O at 2.30–3.04 Å
Si: neighbours 4 O at 1.60–1.64 Å
Sn: neighbours 6 O at 1.97–2.12 Å
Ge: neighbours 6 O at 1.80–2.15 Å
P: neighbours 4 O at 1.51–1.54 Å
O: neighbours 0 to 1 Si at 1.60–1.64 Å, 0 to 1 Ge at 1.80–2.15 Å, 0 to 3 Na at 2.30–3.04 Å, 0 to 1 Sn at 1.97–2.12 Å, 0 to 1 P at 1.51–1.54 Å
Volume 478.2 Å³ per formula unit, formation energy -2.528 eV/atom


## Crystal structures (±0.7 kcal/mol per atom)

Na5Ta2Si5Ge2PO24
Space group P1 (No. 1), 117 atoms in the conventional cell
Cell: a = 8.681 Å, b = 8.692 Å, c = 21.705 Å, α = 89.78 °, β = 89.81 °, γ = 60.07 °
Na: neighbours 6 to 8 O at 2.25–3.01 Å
Ta: neighbours 6 O at 1.87–2.06 Å
Si: neighbours 4 O at 1.59–1.64 Å
Ge: neighbours 6 O at 1.78–2.11 Å
P: neighbours 4 O at 1.50–1.55 Å
O: neighbours 0 to 1 Si at 1.59–1.64 Å, 0 to 1 Ge at 1.78–2.11 Å, 0 to 3 Na at 2.25–3.01 Å, 0 to 1 Ta at 1.87–2.06 Å, 0 to 1 P at 1.50–1.55 Å
Volume 473.1 Å³ per formula unit, formation energy -2454 kcal/mol

Na3Ti2SiGe2P5O24
Space group P1 (No. 1), 111 atoms in the conventional cell
Cell: a = 8.400 Å, b = 8.413 Å, c = 21.487 Å, α = 89.84 °, β = 89.99 °, γ = 60.11 °
Na: neighbours 6 to 8 O at 2.22–2.96 Å
Ti: neighbours 6 O at 1.79–2.05 Å
Si: neighbours 4 O at 1.59–1.64 Å
Ge: neighbours 6 O at 1.77–1.96 Å
P: neighbours 4 O at 1.51–1.54 Å
O: neighbours 0 to 1 P at 1.51–1.54 Å, 0 to 1 Ti at 1.79–2.05 Å, 0 to 1 Ge at 1.77–1.96 Å, 0 to 2 Na at 2.22–2.96 Å, 0 to 1 Si at 1.59–1.64 Å
Volume 438.8 Å³ per formula unit, formation energy -2236 kcal/mol